# Crystal structures (calculated, machine-learned potential, ±0.03 eV/atom)

### K2AgTiF6
Space group I4/mmm (No. 139), 20 atoms in the conventional cell
Cell: a = 6.128 Å, c = 8.550 Å
K ×4 at 0.0000 0.5000 0.7500
Ti ×2 at 0.0000 0.0000 0.0000
Ag ×2 at 0.0000 0.0000 0.5000
F ×8 at 0.7288 0.7288 0.5000
F ×4 at 0.0000 0.0000 0.7772
Volume 160.5 Å³ per formula unit, formation energy -2.904 eV/atom
Same arrangement of atoms: Cs2NaMnF6, RbK2TiF6, K2LiNiF6, K2NaTiF6

### K2TlAgF6
Space group Fm-3m (No. 225), 40 atoms in the conventional cell
Cell: a = 8.944 Å
K ×8 at 0.2500 0.2500 0.2500
Tl ×4 at 0.0000 0.0000 0.5000
Ag ×4 at 0.0000 0.5000 0.5000
F ×24 at 0.7374 0.5000 0.5000
Volume 178.9 Å³ per formula unit, formation energy -2.180 eV/atom
Same arrangement of atoms: K2NaPrI6, Na2CeWO6, Eu2AlTaO6, NaSr2OsO6

### K2AgYF6
Space group Fm-3m (No. 225), 40 atoms in the conventional cell
Cell: a = 9.023 Å
K ×8 at 0.2500 0.7500 0.7500
Y ×4 at 0.5000 0.5000 0.0000
Ag ×4 at 0.0000 0.5000 0.0000
F ×24 at 0.2630 0.5000 0.0000
Volume 183.7 Å³ per formula unit, formation energy -3.128 eV/atom
Same arrangement of atoms: Cs2CuTmCl6, Rb2AgSbI6, Rb2HgScCl6, Ba2PrTiO6

### K3Ag2Zr4F23
Space group P2_1/c (No. 14), 64 atoms in the conventional cell
Cell: a = 7.855 Å, b = 11.112 Å, c = 10.110 Å, β = 97.45 °
K ×4 at 0.7870 0.5215 0.8661
K ×2 at 0.5000 0.0000 0.0000
Zr ×4 at 0.0243 0.6831 0.5432
Zr ×4 at 0.3346 0.8055 0.3401
Ag ×4 at 0.3186 0.3393 0.8121
F ×4 at 0.5098 0.7826 0.5034
F ×4 at 0.8506 0.8154 0.8768
F ×2 at 0.0000 0.0000 0.0000
F ×4 at 0.5182 0.6378 0.7355
F ×4 at 0.8213 0.2918 0.8141
F ×4 at 0.6382 0.4747 0.0873
F ×4 at 0.1886 0.9163 0.1922
F ×4 at 0.1072 0.6630 0.9298
F ×4 at 0.7613 0.1475 0.0579
F ×4 at 0.8473 0.8660 0.1553
F ×4 at 0.8815 0.6575 0.0780
F ×4 at 0.5248 0.3554 0.7095
Volume 437.5 Å³ per formula unit, formation energy -3.328 eV/atom

### LiAgF4
Space group P1 (No. 1), 12 atoms in the conventional cell
Cell: a = 4.976 Å, b = 5.806 Å, c = 6.053 Å, α = 63.88 °, β = 89.79 °, γ = 89.66 °
Li ×1 at 0.5396 0.0244 0.4527
Li ×1 at 0.9594 0.5240 0.9519
Ag ×1 at 0.5041 0.4937 0.5121
Ag ×1 at 0.9962 0.9928 0.0119
F ×1 at 0.7240 0.6574 0.6613
F ×1 at 0.2060 0.8342 0.8557
F ×1 at 0.7087 0.1849 0.6323
F ×1 at 0.1985 0.3025 0.8862
F ×1 at 0.7912 0.6862 0.1317
F ×1 at 0.3019 0.8052 0.3857
F ×1 at 0.7761 0.1580 0.1618
F ×1 at 0.2943 0.3367 0.3566
Volume 78.5 Å³ per formula unit, formation energy -1.707 eV/atom

### LiAgF2
Space group Pnma (No. 62), 16 atoms in the conventional cell
Cell: a = 13.047 Å, b = 2.885 Å, c = 4.831 Å
Li ×4 at 0.1985 0.7500 0.7492
Ag ×4 at 0.4383 0.7500 0.7764
F ×4 at 0.4102 0.7500 0.2880
F ×4 at 0.2082 0.7500 0.3556
Volume 45.5 Å³ per formula unit, formation energy -2.084 eV/atom